Mixtures of solids and their lowest-energy products at 0 K (computed)

TaI5 + NaI: no products of lower energy found

TlI3 + Ac = Tl + AcI3
Formation energies (kJ/mol): TlI3 -130; Ac 0; Tl 0; AcI3 -641.
ΔE = 1×(0) + 1×(-641) − 1×(-130) − 1×(0) = -511 ± 10 kJ/mol

4 As2O5 + 40 K = 5 K3As + 8 K2O + 3 K3AsO4
Formation energies (kJ/mol): As2O5 -912.6; K 0.0; K3As -159.1; K2O -350.1; K3AsO4 -1520.7.
ΔE = 5×(-159.1) + 8×(-350.1) + 3×(-1520.7) − 4×(-912.6) − 40×(0.0) ≈ -4508 ± 80 kJ/mol

3 OsS2 + 4 Dy = 3 Os + 2 Dy2S3
Formation energies (kJ/mol): OsS2 -139; Dy 0; Os 0; Dy2S3 -1156.
ΔE = 3×(0) + 2×(-1156) − 3×(-139) − 4×(0) = -1895 ± 40 kJ/mol

CaF2 + AgF: no products of lower energy found

AcBr3 + TmBr3: no products of lower energy found

PrN + Ca3N2: no products of lower energy found

4 Li2S + 3 P2S5 = P2S7 + 4 Li2PS3
Formation energies (kJ/mol): Li2S -447.1; P2S5 -135.3; P2S7 -152.5; Li2PS3 -607.8.
ΔE = 1×(-152.5) + 4×(-607.8) − 4×(-447.1) − 3×(-135.3) ≈ -389 ± 70 kJ/mol

---

Median bond lengths in relaxed crystals

bond	neighbours	average length, median (Å)	average length, middle 80% (Å)	crystals	example
Ta–I	6	2.81	2.74–2.82	19	TaI4

---

Reactions of solids, 0 K

TaI5 + CsI → CsTaI6
Formation energies (kcal/mol): TaI5 -70; CsI -83; CsTaI6 -157.
ΔE = 1×(-157) − 1×(-70) − 1×(-83) = -4 ± 1.3 kcal/mol

Nd2O3 + 2 PdO → Pd2Nd2O5
Formation energies (kcal/mol): Nd2O3 -432; PdO -27; Pd2Nd2O5 -503.
ΔE = 1×(-503) − 1×(-432) − 2×(-27) = -17 ± 3 kcal/mol

CsF + CeF4 → CsCeF5
Formation energies (kcal/mol): CsF -133; CeF4 -455; CsCeF5 -610.
ΔE = 1×(-610) − 1×(-133) − 1×(-455) = -22 ± 1.2 kcal/mol

Re2O7 + PbO → PbRe2O8
Formation energies (kcal/mol): Re2O7 -307.55; PbO -51.96; PbRe2O8 -397.10.
ΔE = 1×(-397.10) − 1×(-307.55) − 1×(-51.96) ≈ -38 ± 4 kcal/mol

5 B2O3 + K2O → 2 KB5O8
Formation energies (kcal/mol): B2O3 -309.5; K2O -83.7; KB5O8 -876.4.
ΔE = 2×(-876.4) − 5×(-309.5) − 1×(-83.7) ≈ -122 ± 11 kcal/mol

KF + 2 YbF3 → KYb2F7
Formation energies (kcal/mol): KF -135.77; YbF3 -391.35; KYb2F7 -922.88.
ΔE = 1×(-922.88) − 1×(-135.77) − 2×(-391.35) ≈ -4 ± 1.7 kcal/mol

---

Z2NaTaI6 in Fm-3m (No. 225): Z = K, Rb and Cs (±0.7 kcal/mol per atom)

compound,a (Å),Z–I distance (Å),formation energy (kcal/mol)
K2NaTaI6,11.673,4.13,-235
Rb2NaTaI6,11.698,4.14,-247
Cs2NaTaI6,11.750,4.16,-265

---

Relaxed crystal structures (±1.2 kcal/mol per atom)

### Ta4Se9I8
Space group Pna2_1 (No. 33), 84 atoms in the conventional cell
Cell: a = 14.212 Å, b = 14.722 Å, c = 13.041 Å
Ta ×4 at 0.8152 0.5058 0.2621; neighbours 5 Se at 2.58–2.66 Å, 2 I at 2.73–2.75 Å
Ta ×4 at 0.3243 0.1942 0.3904; neighbours 5 Se at 2.60–2.66 Å, 2 I at 2.72 Å
Ta ×4 at 0.2906 0.1074 0.0396; neighbours 5 Se at 2.58–2.66 Å, 2 I at 2.73 Å
Ta ×4 at 0.3020 0.3033 0.1658; neighbours 5 Se at 2.57–2.64 Å, 2 I at 2.74–2.81 Å
Se ×4 at 0.2111 0.4297 0.5761; neighbours 1 Se at 2.33 Å, 2 Ta at 2.63–2.66 Å
Se ×4 at 0.2729 0.2745 0.9689; neighbours 1 Se at 2.34 Å, 2 Ta at 2.64 Å
Se ×4 at 0.9306 0.4945 0.1037; neighbours 1 Se at 2.33 Å, 2 Ta at 2.63 Å
Se ×4 at 0.4453 0.2973 0.2905; neighbours 1 Se at 2.34 Å, 2 Ta at 2.61–2.64 Å
Se ×4 at 0.4545 0.0719 0.3616; neighbours 1 Se at 2.35 Å, 2 Ta at 2.61–2.63 Å
Se ×4 at 0.3114 0.3706 0.3534; neighbours 1 Se at 2.34 Å, 2 Ta at 2.64 Å
Se ×4 at 0.2375 0.1485 0.2231; neighbours 4 Ta at 2.57–2.60 Å
Se ×4 at 0.0795 0.7354 0.5351; neighbours 1 Se at 2.34 Å, 2 Ta at 2.60–2.64 Å
Se ×4 at 0.8261 0.4748 0.4627; neighbours 1 Se at 2.35 Å, 2 Ta at 2.66 Å
I ×4 at 0.8369 0.4319 0.8410; neighbours 1 Ta at 2.73 Å
I ×4 at 0.0964 0.7420 0.0725; neighbours 1 Ta at 2.72 Å
I ×4 at 0.3904 0.8465 0.6724; neighbours 1 Ta at 2.81 Å
I ×4 at 0.1325 0.9444 0.2940; neighbours 1 Ta at 2.73 Å
I ×4 at 0.8542 0.0241 0.1126; neighbours 1 Ta at 2.74 Å
I ×4 at 0.6005 0.1698 0.8033; neighbours 1 Ta at 2.75 Å
I ×4 at 0.6022 0.4130 0.0055; neighbours 1 Ta at 2.73 Å
I ×4 at 0.3554 0.7049 0.9626; neighbours 1 Ta at 2.73 Å
Volume 682.1 Å³ per formula unit, formation energy −284 kcal/mol

### Mn3I
Space group Pm-3m (No. 221), 4 atoms in the conventional cell
Cell: a = 4.178 Å
Mn ×3 at 0.5000 0.0000 0.0000; neighbours 4 I at 2.95 Å
I ×1 at 0.5000 0.5000 0.5000; neighbours 12 Mn at 2.95 Å
Volume 72.9 Å³ per formula unit, formation energy 47 kcal/mol
Same arrangement of atoms: Zr3S, U3Cl, La3Cl, Ga3Sn

### HoIrGe
Space group Pnma (No. 62), 12 atoms in the conventional cell
Cell: a = 6.796 Å, b = 4.237 Å, c = 7.542 Å
Ho ×4 at 0.4932 0.7500 0.8098; neighbours 6 Ge at 2.93–3.50 Å, 6 Ir at 3.01–3.25 Å, 6 Ho at 3.52–4.24 Å
Ge ×4 at 0.7911 0.2500 0.8878; neighbours 4 Ir at 2.53–2.60 Å, 6 Ho at 2.93–3.50 Å
Ir ×4 at 0.6592 0.2500 0.5645; neighbours 4 Ge at 2.53–2.60 Å, 6 Ho at 3.01–3.25 Å, 2 Ir at 3.18 Å
Volume 54.3 Å³ per formula unit, formation energy −70 kcal/mol

### CaMg14Zr
Space group P-6m2 (No. 187), 16 atoms in the conventional cell
Cell: a = 6.521 Å, c = 10.267 Å
Ca ×1 at 0.6667 0.3333 0.0000; neighbours 12 Mg at 3.26 Å
Mg ×3 at 0.6748 0.8374 0.0000; neighbours 10 Mg at 3.18–3.34 Å, 2 Ca at 3.26 Å
Mg ×3 at 0.6680 0.8340 0.5000; neighbours 10 Mg at 3.10–3.27 Å, 2 Zr at 3.26 Å
Mg ×6 at 0.8332 0.1668 0.2597; neighbours 10 Mg at 3.10–3.26 Å, 1 Zr at 3.10 Å, 1 Ca at 3.26 Å
Mg ×2 at 0.3333 0.6667 0.2475; neighbours 12 Mg at 3.19–3.26 Å
Zr ×1 at 0.6667 0.3333 0.5000; neighbours 12 Mg at 3.10–3.26 Å
Volume 378.1 Å³ per formula unit, formation energy 13 kcal/mol
Same arrangement of atoms: Mg14NiGa, Mg14NbSb, Mg14CrGa, Mg14LaW

### TaMn2B4
Space group Immm (No. 71), 14 atoms in the conventional cell
Cell: a = 3.023 Å, b = 3.167 Å, c = 12.907 Å
Ta ×2 at 0.5000 0.0000 0.0000; neighbours 12 B at 2.37–2.45 Å, 4 Mn at 2.86 Å, 4 Ta at 3.02–3.17 Å
Mn ×4 at 0.5000 0.5000 0.6878; neighbours 7 B at 2.16–2.26 Å, 8 Mn at 2.72–3.17 Å, 2 Ta at 2.86 Å
B ×4 at 0.5000 0.5000 0.8554; neighbours 2 B at 1.78 Å, 5 Mn at 2.16–2.26 Å, 2 Ta at 2.45 Å
B ×4 at 0.0000 0.5000 0.9289; neighbours 3 B at 1.78–1.84 Å, 2 Mn at 2.18 Å, 4 Ta at 2.37 Å
Volume 61.8 Å³ per formula unit, formation energy −95 kcal/mol

### Sr2TiMoO6
Space group I4/m (No. 87), 20 atoms in the conventional cell
Cell: a = 5.547 Å, c = 7.862 Å
Sr ×4 at 0.5000 0.0000 0.7500; neighbours 12 O at 2.70–2.86 Å
Ti ×2 at 0.5000 0.5000 0.0000; neighbours 6 O at 1.95 Å
Mo ×2 at 0.5000 0.5000 0.5000; neighbours 6 O at 1.98 Å
O ×8 at 0.7627 0.7345 0.0000; neighbours 1 Ti at 1.95 Å, 1 Mo at 1.98 Å, 4 Sr at 2.70–2.86 Å
O ×4 at 0.0000 0.0000 0.7486; neighbours 1 Ti at 1.95 Å, 1 Mo at 1.98 Å, 4 Sr at 2.77 Å
Volume 121.0 Å³ per formula unit, formation energy −699 kcal/mol
Same arrangement of atoms: Sr2TaVO6, Ba2TbNbO6, Ba2CaReO6, Sr2MgOsO6

### Ni3SnP4O16
Space group P1 (No. 1), 24 atoms in the conventional cell
Cell: a = 4.692 Å, b = 5.676 Å, c = 9.604 Å, α = 90.44 °, β = 90.30 °, γ = 90.01 °
Ni ×1 at 0.0694 0.5007 0.2726; neighbours 6 O at 1.84–2.18 Å
Ni ×1 at 0.4309 0.5003 0.7746; neighbours 6 O at 1.94–2.17 Å
Ni ×1 at 0.5742 0.9986 0.2289; neighbours 6 O at 1.85–2.19 Å
Sn ×1 at 0.9346 0.0002 0.7243; neighbours 6 O at 1.98–2.11 Å
P ×1 at 0.1258 0.9888 0.4029; neighbours 4 O at 1.52–1.55 Å
P ×1 at 0.3724 0.0019 0.9213; neighbours 4 O at 1.51–1.57 Å
P ×1 at 0.6192 0.5106 0.0940; neighbours 4 O at 1.49–1.58 Å
P ×1 at 0.8836 0.4981 0.5790; neighbours 4 O at 1.49–1.58 Å
O ×1 at 0.1891 0.9977 0.5592; neighbours 1 P at 1.53 Å, 1 Sn at 1.99 Å
O ×1 at 0.2859 0.1928 0.3298; neighbours 1 P at 1.55 Å, 2 Ni at 2.00–2.10 Å
O ×1 at 0.2737 0.7695 0.3376; neighbours 1 P at 1.55 Å, 2 Ni at 1.90–2.19 Å
O ×1 at 0.1950 0.4973 0.6084; neighbours 1 P at 1.49 Å, 1 Ni at 1.94 Å
O ×1 at 0.2964 0.5027 0.1168; neighbours 1 P at 1.53 Å, 1 Ni at 1.84 Å
O ×1 at 0.2170 0.2084 0.8449; neighbours 1 P at 1.57 Å, 1 Ni at 2.06 Å, 1 Sn at 2.11 Å
O ×1 at 0.2175 0.7941 0.8438; neighbours 1 P at 1.57 Å, 1 Ni at 2.05 Å, 1 Sn at 2.11 Å
O ×1 at 0.3262 0.0019 0.0764; neighbours 1 P at 1.51 Å, 1 Ni at 1.87 Å
O ×1 at 0.6712 0.5032 0.9408; neighbours 1 P at 1.49 Å, 1 Ni at 1.95 Å
O ×1 at 0.7713 0.7300 0.1640; neighbours 1 P at 1.58 Å, 2 Ni at 1.89–2.18 Å
O ×1 at 0.7826 0.3080 0.1711; neighbours 1 P at 1.57 Å, 2 Ni at 1.98–2.09 Å
O ×1 at 0.6883 0.0026 0.8910; neighbours 1 P at 1.51 Å, 1 Sn at 1.98 Å
O ×1 at 0.8036 0.9974 0.3862; neighbours 1 P at 1.52 Å, 1 Ni at 1.85 Å
O ×1 at 0.7268 0.7094 0.6544; neighbours 1 P at 1.58 Å, 1 Sn at 2.02 Å, 1 Ni at 2.17 Å
O ×1 at 0.7262 0.2882 0.6537; neighbours 1 P at 1.58 Å, 1 Sn at 2.02 Å, 1 Ni at 2.17 Å
O ×1 at 0.8192 0.4977 0.4242; neighbours 1 P at 1.51 Å, 1 Ni at 1.88 Å
Volume 255.8 Å³ per formula unit, formation energy −1091 kcal/mol

### Li2CoP2O8
Space group P1 (No. 1), 52 atoms in the conventional cell
Cell: a = 8.003 Å, b = 8.187 Å, c = 10.365 Å, α = 90.77 °, β = 90.53 °, γ = 103.20 °
Li ×1 at 0.4374 0.2179 0.5723; neighbours 4 O at 1.90–2.12 Å
Li ×1 at 0.4477 0.7181 0.9377; neighbours 4 O at 1.92–2.07 Å
Li ×1 at 0.3910 0.8983 0.6716; neighbours 4 O at 1.90–2.05 Å
Li ×1 at 0.6469 0.1749 0.8472; neighbours 4 O at 1.87–2.04 Å
Li ×1 at 0.6348 0.5986 0.1656; neighbours 4 O at 1.91–2.01 Å
Li ×1 at 0.6017 0.0994 0.3216; neighbours 4 O at 1.89–2.01 Å
Li ×1 at 0.5506 0.7828 0.4266; neighbours 4 O at 1.91–2.00 Å
Li ×1 at 0.3910 0.3999 0.8289; neighbours 4 O at 1.88–2.02 Å
Co ×1 at 0.9093 0.9223 0.8321; neighbours 4 O at 1.77–1.85 Å
Co ×1 at 0.0807 0.5719 0.3437; neighbours 4 O at 1.77–1.83 Å
Co ×1 at 0.9033 0.4328 0.6622; neighbours 4 O at 1.79–1.83 Å
Co ×1 at 0.1076 0.0690 0.1623; neighbours 4 O at 1.79–1.83 Å
P ×1 at 0.7000 0.4658 0.4174; neighbours 4 O at 1.50–1.59 Å
P ×1 at 0.7573 0.0595 0.5911; neighbours 4 O at 1.48–1.59 Å
P ×1 at 0.2851 0.5325 0.5859; neighbours 4 O at 1.49–1.59 Å
P ×1 at 0.2425 0.9431 0.4121; neighbours 4 O at 1.49–1.60 Å
P ×1 at 0.7576 0.5513 0.9071; neighbours 4 O at 1.48–1.60 Å
P ×1 at 0.2234 0.4494 0.1006; neighbours 4 O at 1.51–1.55 Å
P ×1 at 0.2970 0.0336 0.9131; neighbours 4 O at 1.50–1.58 Å
P ×1 at 0.7240 0.9621 0.0807; neighbours 4 O at 1.48–1.61 Å
O ×1 at 0.1610 0.0663 0.3300; neighbours 1 P at 1.58 Å, 1 Co at 1.79 Å
O ×1 at 0.1199 0.5562 0.6608; neighbours 1 P at 1.59 Å, 1 Co at 1.80 Å
O ×1 at 0.9038 0.7101 0.8661; neighbours 1 P at 1.60 Å, 1 Co at 1.77 Å
O ×1 at 0.7221 0.9955 0.4566; neighbours 1 P at 1.48 Å, 2 Li at 1.97–2.00 Å
O ×1 at 0.4074 0.4350 0.1373; neighbours 1 P at 1.55 Å, 1 Li at 2.01 Å
O ×1 at 0.2596 0.5005 0.9623; neighbours 1 P at 1.51 Å, 2 Li at 2.02–2.07 Å
O ×1 at 0.5784 0.2973 0.4229; neighbours 1 P at 1.50 Å, 2 Li at 1.95 Å
O ×1 at 0.0925 0.7761 0.4079; neighbours 1 P at 1.60 Å, 1 Co at 1.77 Å
O ×1 at 0.9012 0.2299 0.5959; neighbours 1 P at 1.59 Å, 1 Co at 1.79 Å
O ×1 at 0.5892 0.5786 0.8588; neighbours 1 P at 1.50 Å, 2 Li at 1.92–1.96 Å
O ×1 at 0.3448 0.8813 0.8564; neighbours 1 P at 1.50 Å, 2 Li at 1.92–1.95 Å
O ×1 at 0.3962 0.9095 0.3453; neighbours 1 P at 1.49 Å, 2 Li at 1.98–2.01 Å
O ×1 at 0.2144 0.4751 0.4454; neighbours 1 P at 1.58 Å, 1 Co at 1.81 Å
O ×1 at 0.1192 0.0551 0.8591; neighbours 1 P at 1.57 Å, 1 Co at 1.80 Å
O ×1 at 0.8682 0.4430 0.3466; neighbours 1 P at 1.59 Å, 1 Co at 1.79 Å
O ×1 at 0.5970 0.7967 0.0844; neighbours 1 P at 1.50 Å, 2 Li at 1.92–1.94 Å
O ×1 at 0.4082 0.7001 0.5802; neighbours 1 P at 1.50 Å, 2 Li at 1.90–2.00 Å
O ×1 at 0.2679 0.0088 0.5476; neighbours 1 P at 1.49 Å, 2 Li at 1.94–1.96 Å
O ×1 at 0.8416 0.9354 0.6680; neighbours 1 P at 1.56 Å, 1 Co at 1.79 Å
O ×1 at 0.3493 0.3935 0.6466; neighbours 1 P at 1.49 Å, 2 Li at 1.90–1.91 Å
O ×1 at 0.4255 0.1947 0.8899; neighbours 1 P at 1.50 Å, 2 Li at 1.87 Å
O ×1 at 0.6364 0.6030 0.3534; neighbours 1 P at 1.50 Å, 2 Li at 1.91–1.95 Å
O ×1 at 0.1654 0.5844 0.1800; neighbours 1 P at 1.53 Å, 1 Co at 1.83 Å
O ×1 at 0.0947 0.2821 0.1196; neighbours 1 P at 1.53 Å, 1 Co at 1.83 Å
O ×1 at 0.6852 0.1064 0.1517; neighbours 1 P at 1.48 Å, 1 Li at 1.89 Å
O ×1 at 0.2673 0.0106 0.0627; neighbours 1 P at 1.58 Å, 1 Co at 1.79 Å
O ×1 at 0.8062 0.4051 0.8224; neighbours 1 P at 1.60 Å, 1 Co at 1.83 Å, 1 Li at 2.04 Å
O ×1 at 0.7685 0.5252 0.5583; neighbours 1 P at 1.59 Å, 1 Co at 1.81 Å
O ×1 at 0.6061 0.0911 0.6667; neighbours 1 P at 1.52 Å, 3 Li at 1.98–2.12 Å
O ×1 at 0.7586 0.0084 0.9315; neighbours 1 P at 1.61 Å, 1 Co at 1.85 Å, 1 Li at 2.00 Å
O ×1 at 0.9052 0.9303 0.1250; neighbours 1 P at 1.59 Å, 1 Co at 1.79 Å
O ×1 at 0.7784 0.5188 0.0456; neighbours 1 P at 1.48 Å, 1 Li at 1.91 Å
Volume 165.3 Å³ per formula unit, formation energy −618 kcal/mol

---

Relaxed crystal structures (±0.7 kcal/mol per atom)

TeI7
Space group P4/nmm (No. 129), 16 atoms in the conventional cell, origin choice 2
Cell: a = 11.968 Å, c = 6.204 Å
Te ×2 at 0.2500 0.2500 0.8056; neighbours 5 I at 2.71–2.94 Å
I ×8 at 0.2500 0.4941 0.7573; neighbours 1 Te at 2.94 Å, 1 I at 3.06 Å
I ×2 at 0.2500 0.2500 0.2431; neighbours 1 Te at 2.71 Å
I ×4 at 0.7500 0.2500 0.7501; neighbours 4 I at 3.06–3.10 Å
Volume 444.3 Å³ per formula unit, formation energy 28 kcal/mol

Te8I3
Space group Cm (No. 8), 22 atoms in the conventional cell
Cell: a = 4.515 Å, b = 4.574 Å, c = 83.128 Å, β = 90.00 °
Te ×2 at 0.4771 0.5000 0.6101; neighbours 4 Te at 3.21 Å
Te ×2 at 0.4816 0.5000 0.8021; neighbours 5 Te at 2.98–3.21 Å
Te ×2 at 0.4849 0.5000 0.8740; neighbours 5 Te at 2.99–3.21 Å
Te ×2 at 0.4849 0.5000 0.9849; neighbours 5 Te at 2.75–3.21 Å
Te ×2 at 0.4832 0.5000 0.8380; neighbours 6 Te at 2.98–3.21 Å
Te ×2 at 0.4795 0.5000 0.6910; neighbours 5 Te at 2.73–3.21 Å
Te ×2 at 0.4787 0.5000 0.7239; neighbours 5 Te at 2.73–3.21 Å
Te ×2 at 0.4848 0.5000 0.9518; neighbours 5 Te at 2.75–3.21 Å
I ×2 at 0.9779 0.5000 0.6534; neighbours 4 I at 3.21 Å
I ×2 at 0.9807 0.5000 0.7616; neighbours 4 I at 3.21 Å
I ×2 at 0.9857 0.5000 0.9143; neighbours 4 I at 3.21 Å
Volume 858.4 Å³ per formula unit, formation energy 44 kcal/mol

TeI4
Space group I4_1/amd (No. 141), 80 atoms in the conventional cell, origin choice 2
Cell: a = 16.675 Å, c = 11.671 Å
Te ×16 at 0.6384 0.2500 0.4803; neighbours 6 I at 2.75–3.23 Å
I ×32 at 0.7511 0.1262 0.0104; neighbours 1 Te at 2.77 Å
I ×16 at 0.0000 0.8745 0.5046; neighbours 1 Te at 2.75 Å
I ×16 at 0.0000 0.6179 0.9929; neighbours 3 Te at 3.19–3.23 Å
Volume 202.8 Å³ per formula unit, formation energy -10 kcal/mol

TeI2
Space group P4_2/mnm (No. 136), 6 atoms in the conventional cell
Cell: a = 8.423 Å, c = 4.055 Å
Te ×2 at 0.5000 0.5000 0.0000; neighbours 4 I at 2.96 Å
I ×4 at 0.8190 0.8190 0.0000; neighbours 2 Te at 2.96 Å
Volume 143.9 Å³ per formula unit, formation energy 4 kcal/mol